# Crystal structures of LiV8F33 (computed, machine-learned potential, ±30 kJ/mol)

1) P1, 554.2 Å³ per formula unit, relative energy 0.0 kJ/mol
   Li: 4 F at 1.86–1.97 Å
   V: 6 F at 1.68–2.05 Å
   F: 1 to 2 V at 1.68–2.05 Å, 0 to 1 Li at 1.86–1.97 Å

2) Cc, 554.4 Å³ per formula unit, relative energy 0.6 kJ/mol
   Li: 4 F at 1.86–1.96 Å
   V: 6 F at 1.68–2.04 Å
   F: 1 to 2 V at 1.68–2.04 Å, 0 to 1 Li at 1.86–1.96 Å

# Crystal structures of LiVB2O5 (±7 meV/atom)

a) C2/c, 102.9 Å³ per formula unit, energy above the lowest 47 meV/atom
   Li: 4 O at 1.91–2.06 Å
   V: 5 O at 1.89–2.20 Å
   B: 3 O at 1.33–1.41 Å
   O: 1 to 2 B at 1.33–1.41 Å, 0 to 2 V at 1.89–2.20 Å, 0 to 1 Li at 1.91–2.06 Å

b) P2_1/c, 85.3 Å³ per formula unit, energy above the lowest 0 meV/atom
   Li: 5 O at 2.04–2.35 Å
   V: 6 O at 1.95–2.08 Å
   B: 3 O at 1.34–1.40 Å
   O: 1 to 2 B at 1.34–1.40 Å, 0 to 2 V at 1.95–2.08 Å, 0 to 2 Li at 2.04–2.35 Å

c) P2_1/c, 83.3 Å³ per formula unit, energy above the lowest 17 meV/atom
   Li: 4 O at 2.01–2.31 Å
   V: 6 O at 1.90–2.10 Å
   B: 3 O at 1.35–1.42 Å
   O: 1 to 2 B at 1.35–1.42 Å, 0 to 2 V at 1.90–2.10 Å, 0 to 2 Li at 2.01–2.31 Å

# Crystal structures of LiVBO3

A) P-6, 58.4 Å³ per formula unit, relative energy 0 meV/atom; a = 8.047 Å, c = 3.126 Å
   Li (0.698, 0.070, 0.500): 4 O at 1.94–1.99 Å
   V (0.294, 0.939, 0.000): 5 O at 2.07–2.16 Å
   B (0.000, 0.000, 0.500): 3 O at 1.37 Å
   B (0.667, 0.333, 0.000): 3 O at 1.38 Å
   B (0.333, 0.667, 0.500): 3 O at 1.38 Å
   O (0.766, 0.234, 0.000): 1 B at 1.38 Å, 2 Li at 1.94 Å, 1 V at 2.07 Å
   O (0.089, 0.196, 0.500): 1 B at 1.37 Å, 1 Li at 1.99 Å, 2 V at 2.10 Å
   O (0.431, 0.864, 0.500): 1 B at 1.38 Å, 1 Li at 1.95 Å, 2 V at 2.16 Å

B) P-1, 57.1 Å³ per formula unit, relative energy 7 meV/atom; a = 4.488 Å, b = 5.159 Å, c = 6.008 Å, α = 97.5 °, β = 108.8 °, γ = 114.4 °
   Li (0.444, 0.373, 0.661): 4 O at 1.84–2.06 Å
   V (0.202, 0.757, 0.749): 6 O at 2.10–2.33 Å
   B (0.796, 0.100, 0.747): 3 O at 1.37–1.39 Å
   O (0.978, 0.285, 0.637): 1 B at 1.37 Å, 1 Li at 1.90 Å, 2 V at 2.12–2.15 Å
   O (0.631, 0.196, 0.871): 1 B at 1.38 Å, 1 Li at 1.84 Å, 2 V at 2.10 Å
   O (0.721, 0.804, 0.711): 1 B at 1.39 Å, 2 Li at 1.97–2.06 Å, 2 V at 2.22–2.33 Å

# Crystal structures of LiVBO4

A) Pc, 74.5 Å³ per formula unit, energy above the lowest 108 meV/atom
   Li: 4 O at 1.92–2.10 Å
   V: 4 O at 1.77–1.81 Å
   B: 4 O at 1.45–1.49 Å
   O: 1 B at 1.45–1.49 Å, 1 V at 1.77–1.81 Å, 1 Li at 1.92–2.10 Å

B) Pnma, 63.2 Å³ per formula unit, energy above the lowest 0 meV/atom
   Li: 6 O at 2.02–2.17 Å
   V: 6 O at 1.63–2.11 Å
   B: 3 O at 1.33–1.41 Å
   O: 1 to 2 V at 1.63–2.11 Å, 0 to 3 Li at 2.02–2.17 Å, 0 to 1 B at 1.33–1.41 Å

C) R3, 71.0 Å³ per formula unit, energy above the lowest 104 meV/atom
   Li: 4 O at 1.89–1.99 Å
   V: 4 O at 1.77–1.81 Å
   B: 4 O at 1.46–1.49 Å
   O: 1 B at 1.46–1.49 Å, 1 V at 1.77–1.81 Å, 1 Li at 1.89–1.99 Å

D) I-4, 73.0 Å³ per formula unit, energy above the lowest 110 meV/atom
   Li: 4 O at 2.02 Å
   V: 4 O at 1.79 Å
   B: 4 O at 1.47 Å
   O: 1 B at 1.47 Å, 1 V at 1.79 Å, 1 Li at 2.02 Å